## Crystal structures (computed, ±1.2 kcal/mol per atom)

K3LiGe4
Space group Pnma (No. 62), 32 atoms in the conventional cell
Cell: a = 7.674 Å, b = 9.789 Å, c = 12.310 Å
K ×4 at 0.6558 0.7500 0.6008; neighbours 8 Ge at 3.55–3.99 Å, 2 Li at 3.81 Å, 6 K at 4.00–4.15 Å
K ×8 at 0.6582 0.5545 0.3052; neighbours 6 Ge at 3.39–3.54 Å, 2 Li at 3.59–3.98 Å, 6 K at 3.83–4.15 Å
Li ×4 at 0.5000 0.5000 0.0000; neighbours 6 Ge at 2.62–2.97 Å, 6 K at 3.59–3.98 Å
Ge ×4 at 0.1359 0.7500 0.6071; neighbours 3 Ge at 2.59 Å, 2 Li at 2.97 Å, 5 K at 3.54–3.99 Å
Ge ×8 at 0.7940 0.6220 0.0487; neighbours 3 Ge at 2.51–2.59 Å, 1 Li at 2.62 Å, 5 K at 3.39–3.72 Å
Ge ×4 at 0.5055 0.7500 0.0881; neighbours 3 Ge at 2.59 Å, 2 Li at 2.68 Å, 5 K at 3.49–3.55 Å
Volume 231.2 Å³ per formula unit, formation energy -48 kcal/mol

KLi3GeO4
Space group P-1 (No. 2), 36 atoms in the conventional cell
Cell: a = 5.811 Å, b = 7.417 Å, c = 9.843 Å, α = 83.55 °, β = 76.49 °, γ = 79.70 °
K ×2 at 0.4987 0.1167 0.6150; neighbours 8 O at 2.71–2.91 Å
K ×2 at 0.4571 0.3584 0.8718; neighbours 9 O at 2.67–3.47 Å
Li ×2 at 0.9763 0.8221 0.1132; neighbours 4 O at 1.90–2.19 Å
Li ×2 at 0.3039 0.3246 0.3537; neighbours 4 O at 1.91–2.15 Å
Li ×2 at 0.9300 0.5475 0.8764; neighbours 4 O at 1.92–2.10 Å
Li ×2 at 0.0353 0.9252 0.6287; neighbours 4 O at 1.91–2.22 Å
Li ×2 at 0.3104 0.0513 0.1030; neighbours 4 O at 1.89–2.17 Å
Li ×2 at 0.6891 0.4438 0.3959; neighbours 4 O at 1.93–2.21 Å
Ge ×2 at 0.9427 0.2904 0.6344; neighbours 4 O at 1.75–1.78 Å
Ge ×2 at 0.3348 0.7940 0.8514; neighbours 4 O at 1.75–1.77 Å
O ×2 at 0.6786 0.2105 0.3247; neighbours 1 Ge at 1.76 Å, 3 Li at 1.91–2.15 Å, 2 K at 2.75–2.86 Å
O ×2 at 0.8627 0.3374 0.0348; neighbours 1 Ge at 1.75 Å, 3 Li at 1.94–2.10 Å, 3 K at 2.75–3.47 Å
O ×2 at 0.6394 0.7036 0.8495; neighbours 1 Ge at 1.77 Å, 3 Li at 1.92–2.01 Å, 2 K at 2.67–2.91 Å
O ×2 at 0.6903 0.4346 0.5933; neighbours 1 Ge at 1.75 Å, 3 Li at 1.92–2.21 Å, 2 K at 2.75–2.80 Å
O ×2 at 0.1527 0.8904 0.2427; neighbours 1 Ge at 1.78 Å, 3 Li at 1.89–1.97 Å, 2 K at 2.71–2.76 Å
O ×2 at 0.8809 0.8264 0.5091; neighbours 1 Ge at 1.75 Å, 3 Li at 1.91–2.22 Å, 2 K at 2.71–2.89 Å
O ×2 at 0.8930 0.6039 0.2782; neighbours 1 Ge at 1.75 Å, 3 Li at 1.93–2.19 Å, 2 K at 2.74–2.88 Å
O ×2 at 0.6930 0.9856 0.0910; neighbours 1 Ge at 1.76 Å, 3 Li at 1.90–2.17 Å, 2 K at 2.80–2.91 Å
Volume 101.2 Å³ per formula unit, formation energy -459 kcal/mol

K2MgGeO4
Space group Pca2_1 (No. 29), 64 atoms in the conventional cell
Cell: a = 11.103 Å, b = 5.539 Å, c = 15.791 Å
K ×4 at 0.2330 0.5482 0.1308; neighbours 9 O at 2.76–3.52 Å
K ×4 at 0.4871 0.5090 0.2551; neighbours 8 O at 2.61–3.53 Å
K ×4 at 0.2637 0.0434 0.4973; neighbours 9 O at 2.72–3.44 Å
K ×4 at 0.0130 0.0083 0.3756; neighbours 7 O at 2.62–3.48 Å
Mg ×4 at 0.0103 0.5148 0.5045; neighbours 4 O at 1.94 Å
Mg ×4 at 0.2373 0.0310 0.2506; neighbours 4 O at 1.93 Å
Ge ×4 at 0.4907 0.0162 0.1259; neighbours 4 O at 1.75 Å
Ge ×4 at 0.2653 0.5266 0.3804; neighbours 4 O at 1.75 Å
O ×4 at 0.3412 0.0805 0.1539; neighbours 1 Ge at 1.76 Å, 1 Mg at 1.93 Å, 4 K at 2.74–3.29 Å
O ×4 at 0.3011 0.7988 0.3303; neighbours 1 Ge at 1.75 Å, 1 Mg at 1.93 Å, 5 K at 2.68–3.52 Å
O ×4 at 0.5993 0.6059 0.9139; neighbours 1 Ge at 1.75 Å, 1 Mg at 1.94 Å, 3 K at 2.62–2.80 Å
O ×4 at 0.5141 0.7089 0.1053; neighbours 1 Ge at 1.75 Å, 1 Mg at 1.94 Å, 4 K at 2.63–3.30 Å
O ×4 at 0.6959 0.6723 0.3093; neighbours 1 Ge at 1.75 Å, 1 Mg at 1.94 Å, 5 K at 2.63–3.49 Å
O ×4 at 0.0248 0.8191 0.0340; neighbours 1 Ge at 1.75 Å, 1 Mg at 1.95 Å, 4 K at 2.71–3.34 Å
O ×4 at 0.1742 0.5795 0.4687; neighbours 1 Ge at 1.75 Å, 1 Mg at 1.94 Å, 4 K at 2.76–3.32 Å
O ×4 at 0.0856 0.8993 0.2095; neighbours 1 Ge at 1.75 Å, 1 Mg at 1.95 Å, 4 K at 2.61–3.53 Å
Volume 121.4 Å³ per formula unit, formation energy -431 kcal/mol

K7NaGe8
Space group Pa-3 (No. 205), 64 atoms in the conventional cell
Cell: a = 12.679 Å
K ×24 at 0.1857 0.4595 0.2744; neighbours 6 Ge at 3.34–3.61 Å, 1 Na at 3.74 Å, 8 K at 3.74–4.93 Å
K ×4 at 0.5000 0.5000 0.5000; neighbours 6 Ge at 3.85 Å, 12 K at 4.23–4.93 Å
Na ×4 at 0.0000 0.0000 0.0000; neighbours 6 Ge at 2.92 Å, 6 K at 3.74 Å
Ge ×24 at 0.0560 0.2110 0.0743; neighbours 3 Ge at 2.54–2.63 Å, 1 Na at 2.92 Å, 5 K at 3.38–3.85 Å
Ge ×8 at 0.2062 0.2062 0.2062; neighbours 3 Ge at 2.54 Å, 6 K at 3.34–3.52 Å
Volume 509.6 Å³ per formula unit, formation energy -81 kcal/mol

K2Na4Ge2O7
Space group P2_1 (No. 4), 60 atoms in the conventional cell
Cell: a = 5.961 Å, b = 29.083 Å, c = 5.967 Å, β = 119.75 °
K ×2 at 0.0193 0.2464 0.2951; neighbours 6 O at 2.65–3.17 Å
K ×2 at 0.4535 0.5497 0.0584; neighbours 7 O at 2.72–3.30 Å
K ×2 at 0.8919 0.0509 0.6413; neighbours 6 O at 2.74–3.05 Å
K ×2 at 0.1942 0.8489 0.5729; neighbours 7 O at 2.64–3.54 Å
Na ×2 at 0.1812 0.3468 0.1059; neighbours 5 O at 2.22–2.85 Å
Na ×2 at 0.8005 0.4418 0.1006; neighbours 5 O at 2.23–3.02 Å
Na ×2 at 0.3570 0.6629 0.7304; neighbours 4 O at 2.21–2.48 Å
Na ×2 at 0.6574 0.2661 0.6673; neighbours 5 O at 2.26–2.76 Å
Na ×2 at 0.4042 0.4413 0.2998; neighbours 5 O at 2.25–2.71 Å
Na ×2 at 0.7799 0.9480 0.2905; neighbours 5 O at 2.29–2.47 Å
Na ×2 at 0.8343 0.1686 0.8687; neighbours 5 O at 2.25–2.73 Å
Na ×2 at 0.2586 0.1623 0.7230; neighbours 5 O at 2.24–2.60 Å
Ge ×2 at 0.5508 0.8569 0.2357; neighbours 4 O at 1.73–1.82 Å
Ge ×2 at 0.2395 0.1125 0.2967; neighbours 4 O at 1.74–1.79 Å
Ge ×2 at 0.6792 0.7558 0.0661; neighbours 4 O at 1.73–1.82 Å
Ge ×2 at 0.8119 0.5015 0.7059; neighbours 4 O at 1.74–1.80 Å
O ×2 at 0.1046 0.0595 0.3275; neighbours 2 Ge at 1.79 Å, 3 K at 2.74–3.30 Å
O ×2 at 0.5858 0.7776 0.7623; neighbours 1 Ge at 1.73 Å, 2 Na at 2.26–2.35 Å, 2 K at 2.70–2.90 Å
O ×2 at 0.4558 0.6209 0.4324; neighbours 1 Ge at 1.75 Å, 3 Na at 2.25–2.60 Å, 2 K at 2.78–3.04 Å
O ×2 at 0.2584 0.1141 0.0149; neighbours 1 Ge at 1.74 Å, 3 Na at 2.24–2.73 Å, 2 K at 2.72–2.88 Å
O ×2 at 0.2425 0.8395 0.1559; neighbours 1 Ge at 1.73 Å, 2 Na at 2.22–2.33 Å, 2 K at 2.66–3.36 Å
O ×2 at 0.2646 0.3047 0.7222; neighbours 2 Ge at 1.82 Å, 2 K at 2.73–2.79 Å, 2 Na at 2.76–2.85 Å
O ×2 at 0.0748 0.4823 0.9940; neighbours 1 Ge at 1.75 Å, 3 Na at 2.25–2.47 Å, 2 K at 2.87–2.89 Å
O ×2 at 0.0266 0.2267 0.7757; neighbours 1 Ge at 1.74 Å, 3 Na at 2.26–2.44 Å, 2 K at 2.90–3.17 Å
O ×2 at 0.5541 0.2202 0.9279; neighbours 1 Ge at 1.75 Å, 4 Na at 2.30–2.48 Å, 1 K at 2.65 Å
O ×2 at 0.0212 0.1527 0.2940; neighbours 1 Ge at 1.74 Å, 3 Na at 2.21–2.26 Å, 1 K at 2.73 Å
O ×2 at 0.5236 0.4965 0.7099; neighbours 1 Ge at 1.74 Å, 3 Na at 2.29–2.71 Å, 2 K at 2.79–2.81 Å
O ×2 at 0.2637 0.3856 0.4714; neighbours 1 Ge at 1.75 Å, 4 Na at 2.28–3.02 Å, 2 K at 2.82–3.54 Å
O ×2 at 0.4508 0.3908 0.0078; neighbours 1 Ge at 1.75 Å, 4 Na at 2.32–2.40 Å, 1 K at 2.64 Å
O ×2 at 0.8013 0.4749 0.4382; neighbours 1 Ge at 1.75 Å, 3 Na at 2.23–2.34 Å, 2 K at 3.05–3.08 Å
Volume 224.5 Å³ per formula unit, formation energy -696 kcal/mol

KNaGeO3
Space group Pna2_1 (No. 33), 24 atoms in the conventional cell
Cell: a = 6.848 Å, b = 10.608 Å, c = 4.749 Å
K ×4 at 0.8857 0.2350 0.5228; neighbours 8 O at 2.77–3.17 Å
Na ×4 at 0.8788 0.9167 0.5391; neighbours 5 O at 2.23–2.52 Å
Ge ×4 at 0.3699 0.9506 0.4999; neighbours 4 O at 1.70–1.81 Å
O ×4 at 0.9163 0.5308 0.1268; neighbours 2 Ge at 1.80 Å, 1 Na at 2.39 Å, 2 K at 2.87–3.04 Å
O ×4 at 0.1631 0.0400 0.5580; neighbours 1 Ge at 1.73 Å, 3 Na at 2.35–2.52 Å, 2 K at 2.81–2.84 Å
O ×4 at 0.8633 0.7070 0.5682; neighbours 1 Ge at 1.70 Å, 1 Na at 2.23 Å, 4 K at 2.77–3.17 Å
Volume 86.3 Å³ per formula unit, formation energy -286 kcal/mol